Crystal structure (calculated, machine-learned potential, ±0.03 eV/atom)

### EuCO3
Space group Pnma (No. 62), 20 atoms in the conventional cell
Cell: a = 5.934 Å, b = 5.084 Å, c = 8.432 Å
Eu ×4 at 0.2552 0.7500 0.9161; neighbours 9 O at 2.56–2.71 Å
C ×4 at 0.4118 0.7500 0.2571; neighbours 3 O at 1.28 Å
O ×8 at 0.0895 0.0312 0.6805; neighbours 1 C at 1.29 Å, 3 Eu at 2.58–2.66 Å
O ×4 at 0.5970 0.2500 0.5908; neighbours 1 C at 1.28 Å, 3 Eu at 2.56–2.71 Å
Volume 63.6 Å³ per formula unit, formation energy -2.526 eV/atom


Crystal structures (±5 kJ/mol per atom)

### SrEuC4
Space group Cmmm (No. 65), 12 atoms in the conventional cell
Cell: a = 5.721 Å, b = 6.750 Å, c = 5.726 Å
Sr ×2; neighbours 10 C at 2.75–2.93 Å, 8 Eu at 4.05–4.43 Å, 4 Sr at 4.42 Å
Eu ×2; neighbours 10 C at 2.75–2.93 Å, 8 Sr at 4.05–4.43 Å, 4 Eu at 4.42 Å
C ×4; neighbours 1 C at 1.26 Å, 3 Eu at 2.75–2.93 Å, 2 Sr at 2.93 Å
C ×4; neighbours 1 C at 1.26 Å, 3 Sr at 2.75–2.93 Å, 2 Eu at 2.93 Å
Volume 110.6 Å³ per formula unit, formation energy -98 kJ/mol

### C17F5
Space group P2_1/m (No. 11), 176 atoms in the conventional cell
Cell: a = 9.827 Å, b = 19.802 Å, c = 10.272 Å, β = 109.19 °
C ×4; neighbours 3 C at 1.37–1.51 Å
C ×4; neighbours 3 C at 1.39–1.45 Å
C ×4; neighbours 3 C at 1.39–1.44 Å
C ×4; neighbours 3 C at 1.39–1.45 Å
C ×4; neighbours 3 C at 1.39–1.45 Å
C ×4; neighbours 3 C at 1.39–1.44 Å
C ×4; neighbours 3 C at 1.39–1.45 Å
C ×4; neighbours 4 C at 1.52–1.57 Å
C ×2; neighbours 3 C at 1.39–1.45 Å
C ×4; neighbours 3 C at 1.40–1.45 Å
C ×4; neighbours 3 C at 1.39–1.45 Å
C ×4; neighbours 3 C at 1.39–1.45 Å
C ×4; neighbours 3 C at 1.39–1.45 Å
C ×2; neighbours 3 C at 1.36–1.47 Å
C ×4; neighbours 4 C at 1.51–1.53 Å
C ×4; neighbours 3 C at 1.37–1.54 Å
C ×4; neighbours 3 F at 1.33 Å, 1 C at 1.53 Å
C ×4; neighbours 3 C at 1.39–1.45 Å
C ×4; neighbours 3 C at 1.39–1.45 Å
C ×4; neighbours 3 C at 1.39–1.45 Å
C ×4; neighbours 3 C at 1.39–1.45 Å
C ×4; neighbours 3 C at 1.38–1.47 Å
C ×4; neighbours 3 F at 1.33 Å, 1 C at 1.55 Å
C ×4; neighbours 3 C at 1.37–1.53 Å
C ×4; neighbours 3 C at 1.39–1.45 Å
C ×4; neighbours 3 C at 1.39–1.45 Å
C ×4; neighbours 3 C at 1.37–1.52 Å
C ×4; neighbours 3 F at 1.32 Å, 1 C at 1.55 Å
C ×4; neighbours 3 C at 1.38–1.54 Å
C ×4; neighbours 3 C at 1.39–1.45 Å
C ×4; neighbours 3 C at 1.39–1.45 Å
C ×4; neighbours 1 F at 1.37 Å, 3 C at 1.55–1.57 Å
C ×4; neighbours 3 C at 1.40–1.45 Å
C ×4; neighbours 3 C at 1.37–1.53 Å
C ×2; neighbours 3 C at 1.36–1.45 Å
C ×2; neighbours 3 C at 1.39–1.45 Å
F ×4; neighbours 1 C at 1.33 Å
F ×4; neighbours 1 C at 1.37 Å
F ×4; neighbours 1 C at 1.32 Å
F ×4; neighbours 1 C at 1.33 Å
F ×4; neighbours 1 C at 1.33 Å
F ×4; neighbours 1 C at 1.34 Å
F ×4; neighbours 1 C at 1.33 Å
F ×4; neighbours 1 C at 1.33 Å
F ×4; neighbours 1 C at 1.33 Å
F ×4; neighbours 1 C at 1.33 Å
Volume 236.0 Å³ per formula unit, formation energy -535 kJ/mol